# Crystal structures of LiNdW2O8 (calculated, ±8 kJ/mol)

1) I-4, 152.2 Å³ per formula unit, energy above the lowest 38.9 kJ/mol; a = 5.218 Å, c = 11.176 Å
   Li: 8 O at 2.40–2.46 Å
   Nd: 8 O at 2.41–2.45 Å
   W: 4 to 8 O at 1.79–2.83 Å
   O: 1 to 2 W at 1.79–2.83 Å, 1 Nd at 2.41–2.45 Å, 1 Li at 2.40–2.46 Å
2) P-1, 152.3 Å³ per formula unit, energy above the lowest 0.0 kJ/mol; a = 7.040 Å, b = 7.308 Å, c = 7.423 Å, α = 114.4 °, β = 115.6 °, γ = 91.1 °
   Li: 4 O at 1.91–2.33 Å
   Nd: 8 O at 2.37–2.55 Å
   W: 6 O at 1.75–2.28 Å
   O: 1 to 3 W at 1.75–2.28 Å, 0 to 1 Li at 1.91–2.33 Å, 0 to 2 Nd at 2.37–2.55 Å